Mixtures of solids and their lowest-energy products at 0 K (computed)

SrO + 3 Ag2O -> Ag6SrO4
Formation energies (kJ/mol): SrO −593.2; Ag2O −34.8; Ag6SrO4 −745.5.
ΔE = 1×(−745.5) − 1×(−593.2) − 3×(−34.8) ≈ −48 ± 18 kJ/mol

As2Se3 + 6 Na -> 2 As + 3 Na2Se
Formation energies (kJ/mol): As2Se3 −68; Na 0; As 0; Na2Se −367.
ΔE = 2×(0) + 3×(−367) − 1×(−68) − 6×(0) = −1033 ± 40 kJ/mol

YCl3 + Mg: no products of lower energy found

CrCl3 + Pm -> Cr + PmCl3
Formation energies (kJ/mol): CrCl3 −553; Pm 0; Cr 0; PmCl3 −970.
ΔE = 1×(0) + 1×(−970) − 1×(−553) − 1×(0) = −417 ± 10 kJ/mol

Sb2S3 + Bi: no products of lower energy found

3 TcI4 + 4 Cr -> 3 Tc + 4 CrI3
Formation energies (kJ/mol): TcI4 −58.3; Cr 0.0; Tc 0.0; CrI3 −226.8.
ΔE = 3×(0.0) + 4×(−226.8) − 3×(−58.3) − 4×(0.0) ≈ −732 ± 40 kJ/mol

* * *

3 SrO + 2 Gd -> 3 Sr + Gd2O3
Formation energies (eV): SrO -6.148; Gd 0.000; Sr 0.000; Gd2O3 -19.061.
ΔE = 3×(0.000) + 1×(-19.061) − 3×(-6.148) − 2×(0.000) ≈ -0.62 ± 0.16 eV

SmBr3 + Ga: no products of lower energy found

SiI4 + LaI3: no products of lower energy found

SiSe2 + 2 Fe -> FeSe2 + FeSi
Formation energies (eV): SiSe2 -1.57; Fe 0.00; FeSe2 -1.28; FeSi -0.78.
ΔE = 1×(-1.28) + 1×(-0.78) − 1×(-1.57) − 2×(0.00) = -0.49 ± 0.19 eV

6 BN + 6 Nd -> NdB4 + 2 NdN + Nd3B2N4
Formation energies (eV): BN -2.673; Nd 0.000; NdB4 -3.238; NdN -3.159; Nd3B2N4 -13.163.
ΔE = 1×(-3.238) + 2×(-3.159) + 1×(-13.163) − 6×(-2.673) − 6×(0.000) ≈ -6.68 ± 1.5 eV

CdBr2 + NiBr2: no products of lower energy found

MgTe + Mo: no products of lower energy found

MnI2 + ErI3: no products of lower energy found

* * *

Reactions of solids, 0 K

3 SrO + Al2S3 = 3 SrS + Al2O3   -169 ± 6 kcal/mol
3 NaF + YI3 = 3 NaI + YF3   -58 ± 1.7 kcal/mol
6 AgI + Lu2Te3 = 3 Ag2Te + 2 LuI3   -19 ± 12 kcal/mol